Isostructural KXTe2, X = La, Pr, Nd, Gd and Er, R-3m (No. 166) (computed, ±0.03 eV per atom)

compound,a (Å),c (Å),formation energy from the elements (eV per formula unit)
KLaTe2,4.646,24.233,-6.78
KPrTe2,4.565,24.238,-6.55
KNdTe2,4.545,24.256,-6.56
KGdTe2,4.466,24.302,-6.45
KErTe2,4.415,24.247,-6.54